## Crystal structures (calculated, ±0.05 eV per atom)

NaBaYB2O6
Space group R-3 (No. 148), 66 atoms in the conventional cell
Cell: a = 5.322 Å, c = 35.728 Å
Ba ×6 at 0.6667 0.3333 0.2317
Na ×6 at 0.3333 0.6667 0.2831
Y ×3 at 0.0000 0.0000 0.0000
Y ×3 at 0.3333 0.6667 0.1667
B ×6 at 0.0000 0.0000 0.2936
B ×6 at 0.0000 0.0000 0.2062
O ×18 at 0.7929 0.0850 0.2938
O ×18 at 0.1510 0.8536 0.2064
Volume 146.0 Å³ per formula unit, formation energy -34.46 eV per formula unit

---

PrFeGe3
Space group I4mm (No. 107), 10 atoms in the conventional cell
Cell: a = 4.273 Å, c = 9.929 Å
Pr ×2 at 0.5000 0.5000 0.5021
Fe ×2 at 0.5000 0.5000 0.8365
Ge ×2 at 0.0000 0.0000 0.5633
Ge ×4 at 0.5000 0.0000 0.7436
Volume 90.7 Å³ per formula unit, formation energy -2.74 eV per formula unit

---

PrFeSb3
Space group Pbcm (No. 57), 40 atoms in the conventional cell
Cell: a = 12.688 Å, b = 6.117 Å, c = 12.082 Å
Pr ×4 at 0.2002 0.7500 0.5000
Pr ×4 at 0.8066 0.7264 0.2500
Fe ×8 at 0.6003 0.9603 0.3612
Sb ×4 at 0.4718 0.7500 0.5000
Sb ×4 at 0.2839 0.7356 0.2500
Sb ×8 at 0.0025 0.4882 0.3764
Sb ×4 at 0.7217 0.7500 0.5000
Sb ×4 at 0.4400 0.1054 0.2500
Volume 117.2 Å³ per formula unit, formation energy -3.07 eV per formula unit

---

LiSbP2O7
Space group P2_1/c (No. 14), 44 atoms in the conventional cell
Cell: a = 7.005 Å, b = 9.241 Å, c = 8.961 Å, β = 112.05 °
Li ×4 at 0.6841 0.0409 0.7966
Sb ×4 at 0.2275 0.8827 0.5716
P ×4 at 0.9130 0.7361 0.2247
P ×4 at 0.5185 0.7185 0.4534
O ×4 at 0.4968 0.3723 0.0986
O ×4 at 0.8907 0.2412 0.8139
O ×4 at 0.7372 0.8230 0.0846
O ×4 at 0.1431 0.4186 0.7755
O ×4 at 0.6365 0.3032 0.4590
O ×4 at 0.5169 0.1055 0.1770
O ×4 at 0.0545 0.1780 0.6236
Volume 134.4 Å³ per formula unit, formation energy -25.36 eV per formula unit

---

ReSi
Space group P2_13 (No. 198), 8 atoms in the conventional cell
Cell: a = 4.765 Å
Re ×4 at 0.3666 0.1334 0.8666
Si ×4 at 0.6555 0.8445 0.1555
Volume 27.0 Å³ per formula unit, formation energy -0.50 eV per formula unit

---

Mg6CrC
Space group Amm2 (No. 38), 16 atoms in the conventional cell
Cell: a = 3.097 Å, b = 9.617 Å, c = 10.323 Å
Mg ×4 at 0.5000 0.6569 0.1210
Mg ×2 at 0.5000 0.5000 0.8436
Mg ×4 at 0.0000 0.7660 0.8774
Mg ×2 at 0.0000 0.5000 0.5855
Cr ×2 at 0.5000 0.5000 0.3419
C ×2 at 0.0000 0.5000 0.2321
Volume 153.7 Å³ per formula unit, formation energy 1.94 eV per formula unit

---

Cu3Ni4YO12
Space group Im-3 (No. 204), 40 atoms in the conventional cell
Cell: a = 7.144 Å
Y ×2 at 0.5000 0.5000 0.5000
Cu ×6 at 0.0000 0.0000 0.5000
Ni ×8 at 0.7500 0.7500 0.2500
O ×24 at 0.3045 0.0000 0.8279
Volume 182.3 Å³ per formula unit, formation energy -25.41 eV per formula unit

---

TlCuZrSe3
Space group Cmcm (No. 63), 24 atoms in the conventional cell
Cell: a = 3.833 Å, b = 14.330 Å, c = 10.084 Å
Zr ×4 at 0.5000 0.0000 0.0000
Tl ×4 at 0.5000 0.2516 0.7500
Cu ×4 at 0.5000 0.4621 0.2500
Se ×8 at 0.0000 0.1287 0.5484
Se ×4 at 0.5000 0.0674 0.2500
Volume 138.5 Å³ per formula unit, formation energy -6.03 eV per formula unit

* * *

TcRhSi2
Space group Cm (No. 8), 8 atoms in the conventional cell
Cell: a = 8.765 Å, b = 2.982 Å, c = 4.985 Å, β = 124.69 °
Si ×2 at 0.5002 0.5000 0.6473; neighbours 3 Rh at 2.44–2.47 Å, 3 Tc at 2.45 Å
Si ×2 at 0.9979 0.5000 0.1851; neighbours 3 Rh at 2.44–2.54 Å, 3 Tc at 2.47–2.50 Å
Tc ×2 at 0.2376 0.5000 0.0710; neighbours 6 Si at 2.45–2.50 Å, 5 Rh at 2.91–3.41 Å, 2 Tc at 2.98 Å
Rh ×2 at 0.2641 0.0000 0.5966; neighbours 6 Si at 2.44–2.54 Å, 5 Tc at 2.91–3.41 Å, 2 Rh at 2.98 Å
Volume 53.6 Å³ per formula unit, formation energy -2.01 eV per formula unit

YFeAl
Space group Imma (No. 74), 12 atoms in the conventional cell
Cell: a = 5.354 Å, b = 5.464 Å, c = 7.468 Å
Y ×4 at 0.5000 0.7500 0.8824; neighbours 6 Fe at 3.05–3.20 Å, 6 Al at 3.13–3.17 Å, 4 Y at 3.25–3.33 Å
Al ×4 at 0.0000 0.0000 0.0000; neighbours 4 Fe at 2.67 Å, 2 Al at 2.73 Å, 6 Y at 3.13–3.17 Å
Fe ×4 at 0.2500 0.2500 0.7500; neighbours 4 Al at 2.67 Å, 2 Fe at 2.68 Å, 6 Y at 3.05–3.20 Å
Volume 54.6 Å³ per formula unit, formation energy -0.93 eV per formula unit

RbMgFeSe2O8
Space group P1 (No. 1), 13 atoms in the conventional cell
Cell: a = 5.171 Å, b = 6.013 Å, c = 6.885 Å, α = 101.37 °, β = 91.91 °, γ = 110.95 °
Rb ×1 at 0.0520 0.0910 0.0442; neighbours 10 O at 2.68–3.41 Å
Mg ×1 at 0.2963 0.6048 0.6950; neighbours 5 O at 1.94–2.17 Å
Fe ×1 at 0.9632 0.9176 0.5432; neighbours 5 O at 1.75–2.18 Å
Se ×1 at 0.3828 0.7225 0.2528; neighbours 4 O at 1.62–1.64 Å
Se ×1 at 0.6063 0.2400 0.7449; neighbours 3 O at 1.62–1.81 Å
O ×1 at 0.2888 0.5039 0.3743; neighbours 1 Se at 1.63 Å, 1 Mg at 2.17 Å, 1 Rb at 2.87 Å
O ×1 at 0.2495 0.9264 0.3395; neighbours 1 Se at 1.64 Å, 1 Fe at 2.07 Å, 1 Rb at 2.74 Å
O ×1 at 0.7237 0.8592 0.2921; neighbours 1 Se at 1.64 Å, 1 Fe at 1.99 Å, 1 Rb at 2.68 Å
O ×1 at 0.2618 0.2368 0.6832; neighbours 1 Se at 1.81 Å, 1 Fe at 2.01 Å, 1 Mg at 2.14 Å, 1 Rb at 2.91 Å
O ×1 at 0.6256 0.2897 0.9867; neighbours 1 Se at 1.62 Å, 2 Rb at 2.85–2.91 Å
O ×1 at 0.2957 0.6291 0.0136; neighbours 1 Se at 1.62 Å, 1 Mg at 2.17 Å, 2 Rb at 3.08–3.41 Å
O ×1 at 0.9781 0.7000 0.6737; neighbours 1 Fe at 1.75 Å, 1 Mg at 1.94 Å, 1 Rb at 3.02 Å
O ×1 at 0.6012 0.9414 0.6854; neighbours 1 Se at 1.75 Å, 1 Mg at 2.09 Å, 1 Fe at 2.18 Å, 1 Rb at 3.10 Å
Volume 194.7 Å³ per formula unit, formation energy -19.23 eV per formula unit

Na2MgMn2O8
Space group P1 (No. 1), 13 atoms in the conventional cell
Cell: a = 5.457 Å, b = 5.539 Å, c = 6.329 Å, α = 86.59 °, β = 85.93 °, γ = 65.44 °
Na ×1 at 0.0332 0.0210 0.0275; neighbours 7 O at 2.32–3.00 Å
Na ×1 at 0.9955 0.0293 0.5287; neighbours 6 O at 2.28–2.46 Å
Mg ×1 at 0.3050 0.4286 0.3171; neighbours 5 O at 2.01–2.16 Å
Mn ×1 at 0.3671 0.3789 0.8024; neighbours 4 O at 1.62–1.69 Å
Mn ×1 at 0.6825 0.6366 0.2189; neighbours 4 O at 1.59–1.71 Å
O ×1 at 0.7146 0.3172 0.2615; neighbours 1 Mn at 1.71 Å, 1 Mg at 2.07 Å, 2 Na at 2.34–2.40 Å
O ×1 at 0.6936 0.2482 0.7940; neighbours 1 Mn at 1.62 Å, 2 Na at 2.28–2.33 Å
O ×1 at 0.2691 0.2603 0.6001; neighbours 1 Mn at 1.69 Å, 1 Mg at 2.01 Å, 1 Na at 2.41 Å
O ×1 at 0.7127 0.7063 0.9745; neighbours 1 Mn at 1.59 Å, 1 Na at 2.98 Å
O ×1 at 0.8864 0.6946 0.3672; neighbours 1 Mn at 1.64 Å, 1 Mg at 2.16 Å, 2 Na at 2.46–3.00 Å
O ×1 at 0.2533 0.2990 0.0397; neighbours 1 Mn at 1.69 Å, 1 Mg at 2.02 Å, 1 Na at 2.32 Å
O ×1 at 0.3483 0.7802 0.2928; neighbours 1 Mn at 1.70 Å, 1 Mg at 2.05 Å, 2 Na at 2.34–2.41 Å
O ×1 at 0.2388 0.6998 0.7755; neighbours 1 Mn at 1.62 Å, 2 Na at 2.32–2.34 Å
Volume 173.5 Å³ per formula unit, formation energy -21.64 eV per formula unit